# Relaxed crystal structure (computed, machine-learned potential, ±0.03 eV/atom)

LiWP2O8
Space group C2/m (No. 12), 24 atoms in the conventional cell
Cell: a = 8.106 Å, b = 5.261 Å, c = 7.002 Å, β = 97.29 °
Li ×2; neighbours 2 O at 1.83 Å
P ×4; neighbours 4 O at 1.46–1.56 Å
W ×2; neighbours 6 O at 1.93–1.97 Å
O ×4; neighbours 1 P at 1.56 Å, 1 W at 1.93 Å
O ×4; neighbours 1 P at 1.46 Å, 1 Li at 1.83 Å
O ×8; neighbours 1 P at 1.56 Å, 1 W at 1.97 Å
Volume 148.1 Å³ per formula unit, formation energy -2.335 eV/atom